# Relaxed crystal structures (computed, ±1.2 kcal/mol per atom)

### MgMnTiV4O12
Space group C2 (No. 5), 38 atoms in the conventional cell
Cell: a = 11.096 Å, b = 8.566 Å, c = 5.361 Å, β = 113.31 °
Mg ×2 at 0.5000 0.2196 0.5000; neighbours 6 O at 2.03–2.26 Å
Ti ×2 at 0.5000 0.4237 0.0000; neighbours 6 O at 1.89–2.02 Å
Mn ×2 at 0.5000 0.6122 0.5000; neighbours 6 O at 2.11–2.32 Å
V ×4 at 0.2858 0.9053 0.5111; neighbours 4 O at 1.70–1.76 Å
V ×4 at 0.2761 0.1121 0.9706; neighbours 5 O at 1.83–2.14 Å
O ×4 at 0.1138 0.9107 0.4009; neighbours 1 V at 1.76 Å, 1 Ti at 2.02 Å, 1 Mg at 2.26 Å, 1 Mn at 2.32 Å
O ×4 at 0.3193 0.7252 0.4131; neighbours 2 V at 1.72–2.14 Å, 1 Mn at 2.11 Å
O ×4 at 0.1024 0.0772 0.9241; neighbours 1 V at 1.87 Å, 1 Ti at 1.89 Å, 1 Mn at 2.12 Å
O ×4 at 0.3493 0.0472 0.3718; neighbours 2 V at 1.72–2.05 Å, 1 Mg at 2.13 Å
O ×4 at 0.3445 0.9329 0.8517; neighbours 2 V at 1.70–1.93 Å
O ×4 at 0.4029 0.2634 0.0979; neighbours 1 V at 1.83 Å, 1 Ti at 1.94 Å, 1 Mg at 2.03 Å
Volume 234.0 Å³ per formula unit, formation energy −1120 kcal/mol

### LiSr2Pb
Space group Fm-3m (No. 225), 16 atoms in the conventional cell
Cell: a = 8.056 Å
Sr ×8 at 0.2500 0.2500 0.2500; neighbours 4 Pb at 3.49 Å, 4 Li at 3.49 Å, 6 Sr at 4.03 Å
Li ×4 at 0.0000 0.5000 0.0000; neighbours 8 Sr at 3.49 Å
Pb ×4 at 0.0000 0.5000 0.5000; neighbours 8 Sr at 3.49 Å
Volume 130.7 Å³ per formula unit, formation energy −42 kcal/mol

### Pr2FeGe4
Space group Amm2 (No. 38), 14 atoms in the conventional cell
Cell: a = 4.156 Å, b = 4.268 Å, c = 16.130 Å
Pr ×2 at 0.5000 0.5000 0.3952; neighbours 10 Ge at 3.05–3.24 Å, 1 Fe at 3.28 Å, 6 Pr at 3.95–4.27 Å
Pr ×2 at 0.0000 0.0000 0.1035; neighbours 10 Ge at 3.12–3.33 Å, 4 Fe at 3.30 Å, 6 Pr at 3.95–4.27 Å
Fe ×2 at 0.5000 0.5000 0.1921; neighbours 5 Ge at 2.32–2.37 Å, 5 Pr at 3.28–3.30 Å
Ge ×2 at 0.5000 0.5000 0.0462; neighbours 1 Fe at 2.35 Å, 2 Ge at 2.64 Å, 6 Pr at 3.12–3.24 Å
Ge ×2 at 0.0000 0.0000 0.4452; neighbours 2 Ge at 2.64 Å, 6 Pr at 3.09–3.33 Å
Ge ×2 at 0.5000 0.0000 0.2566; neighbours 2 Fe at 2.37 Å, 4 Pr at 3.09–3.23 Å
Ge ×2 at 0.0000 0.5000 0.2564; neighbours 2 Fe at 2.32 Å, 4 Pr at 3.05–3.26 Å
Volume 143.1 Å³ per formula unit, formation energy −108 kcal/mol

### Ba2Cu2LaNbO8
Space group Ima2 (No. 46), 56 atoms in the conventional cell
Cell: a = 23.999 Å, b = 5.585 Å, c = 5.588 Å
Ba ×8 at 0.1527 0.0009 0.2536; neighbours 12 O at 2.77–3.32 Å
La ×4 at 0.0000 0.0000 0.2500; neighbours 8 O at 2.51 Å
Nb ×4 at 0.2500 0.9965 0.7647; neighbours 6 O at 1.93–2.08 Å
Cu ×8 at 0.0731 0.9999 0.7503; neighbours 5 O at 1.98–2.30 Å
O ×8 at 0.1690 0.9994 0.7440; neighbours 1 Nb at 1.95 Å, 1 Cu at 2.30 Å, 4 Ba at 2.77–2.87 Å
O ×8 at 0.0650 0.2507 0.9992; neighbours 2 Cu at 1.98 Å, 2 La at 2.51 Å, 2 Ba at 2.87–2.90 Å
O ×8 at 0.9350 0.2490 0.0010; neighbours 2 Cu at 1.98 Å, 2 La at 2.51 Å, 2 Ba at 2.88 Å
O ×4 at 0.7500 0.2937 0.9522; neighbours 2 Nb at 1.93–2.08 Å, 4 Ba at 2.83–3.32 Å
O ×4 at 0.2500 0.2083 0.0367; neighbours 2 Nb at 1.93–2.08 Å, 4 Ba at 2.88–3.25 Å
Volume 187.2 Å³ per formula unit, formation energy −855 kcal/mol

### NaGaTiP2SO12
Space group Cc (No. 9), 72 atoms in the conventional cell
Cell: a = 14.635 Å, b = 8.431 Å, c = 8.710 Å, β = 124.36 °
Na ×4 at 0.2480 0.2619 0.5051; neighbours 6 O at 2.34–2.50 Å
Ti ×4 at 0.1081 0.2499 0.0654; neighbours 6 O at 1.86–2.00 Å
Ga ×4 at 0.3978 0.2625 0.9362; neighbours 6 O at 1.85–2.08 Å
P ×4 at 0.4980 0.4577 0.7450; neighbours 4 O at 1.50–1.55 Å
P ×4 at 0.1445 0.3911 0.7472; neighbours 4 O at 1.50–1.55 Å
S ×4 at 0.3566 0.8977 0.7506; neighbours 4 O at 1.45–1.48 Å
O ×4 at 0.5637 0.5687 0.9166; neighbours 1 P at 1.55 Å, 1 Ti at 1.87 Å
O ×4 at 0.4569 0.8384 0.9221; neighbours 1 S at 1.47 Å, 1 Ti at 1.97 Å
O ×4 at 0.6468 0.8592 0.9252; neighbours 1 P at 1.55 Å, 1 Ti at 1.86 Å
O ×4 at 0.9258 0.9481 0.0694; neighbours 1 P at 1.50 Å, 1 Ga at 1.85 Å
O ×4 at 0.0394 0.6700 0.0769; neighbours 1 P at 1.50 Å, 1 Ga at 1.88 Å
O ×4 at 0.8532 0.6386 0.0849; neighbours 1 S at 1.45 Å, 1 Ga at 2.04 Å
O ×4 at 0.0847 0.1397 0.2392; neighbours 1 P at 1.54 Å, 1 Ti at 1.96 Å, 1 Na at 2.43 Å
O ×4 at 0.1513 0.4275 0.2372; neighbours 1 P at 1.54 Å, 1 Ti at 1.95 Å, 1 Na at 2.38 Å
O ×4 at 0.2646 0.1817 0.2454; neighbours 1 S at 1.48 Å, 1 Ti at 2.00 Å, 1 Na at 2.50 Å
O ×4 at 0.4218 0.3481 0.7606; neighbours 1 P at 1.51 Å, 1 Ga at 1.90 Å, 1 Na at 2.36 Å
O ×4 at 0.3460 0.0681 0.7595; neighbours 1 S at 1.45 Å, 1 Ga at 2.08 Å, 1 Na at 2.46 Å
O ×4 at 0.2426 0.3119 0.7636; neighbours 1 P at 1.51 Å, 1 Ga at 1.93 Å, 1 Na at 2.34 Å
Volume 221.8 Å³ per formula unit, formation energy −1009 kcal/mol

### MgHN
Space group P6/m (No. 175), 36 atoms in the conventional cell
Cell: a = 11.505 Å, c = 3.679 Å
Mg ×6 at 0.4163 0.1338 0.0000; neighbours 4 N at 2.09–2.14 Å
Mg ×6 at 0.6447 0.0711 0.5000; neighbours 4 N at 2.07–2.15 Å
H ×6 at 0.8084 0.0569 0.0000; neighbours 1 N at 1.03 Å
H ×6 at 0.5715 0.2387 0.5000; neighbours 1 N at 1.02 Å
N ×6 at 0.7302 0.0759 0.0000; neighbours 1 H at 1.03 Å, 4 Mg at 2.07–2.14 Å
N ×6 at 0.5060 0.1377 0.5000; neighbours 1 H at 1.02 Å, 4 Mg at 2.09–2.15 Å
Volume 35.1 Å³ per formula unit, formation energy −49 kcal/mol

### K3V5S10
Space group P1 (No. 1), 18 atoms in the conventional cell
Cell: a = 5.789 Å, b = 8.566 Å, c = 8.700 Å, α = 63.63 °, β = 71.42 °, γ = 77.27 °
K ×1 at 0.8932 0.5099 0.8268; neighbours 6 S at 3.02–3.31 Å
K ×1 at 0.0519 0.5013 0.2014; neighbours 6 S at 2.98–3.18 Å
K ×1 at 0.5168 0.5017 0.5620; neighbours 6 S at 3.02–3.28 Å
V ×1 at 0.0391 0.0023 0.9936; neighbours 6 S at 2.29–2.64 Å, 1 V at 2.85 Å
V ×1 at 0.7261 0.9963 0.4112; neighbours 6 S at 2.26–2.57 Å, 1 V at 2.85 Å
V ×1 at 0.5500 0.0104 0.8298; neighbours 6 S at 2.25–2.58 Å, 1 V at 2.85 Å
V ×1 at 0.3851 0.0018 0.1983; neighbours 6 S at 2.38–2.41 Å
V ×1 at 0.2122 0.9936 0.5674; neighbours 6 S at 2.26–2.56 Å, 1 V at 2.85 Å
S ×1 at 0.9393 0.8367 0.8663; neighbours 3 V at 2.40–2.51 Å, 2 K at 3.04–3.18 Å
S ×1 at 0.7483 0.8222 0.2665; neighbours 3 V at 2.30–2.49 Å, 2 K at 3.02–3.10 Å
S ×1 at 0.8257 0.1672 0.5329; neighbours 3 V at 2.39–2.50 Å, 2 K at 3.09–3.18 Å
S ×1 at 0.5252 0.8100 0.6859; neighbours 3 V at 2.30–2.58 Å, 2 K at 3.02–3.28 Å
S ×1 at 0.6275 0.1922 0.9278; neighbours 3 V at 2.25–2.64 Å, 2 K at 3.07–3.26 Å
S ×1 at 0.3565 0.8008 0.0859; neighbours 3 V at 2.28–2.38 Å, 1 K at 3.05 Å
S ×1 at 0.4234 0.2007 0.3143; neighbours 3 V at 2.26–2.41 Å, 1 K at 2.98 Å
S ×1 at 0.1294 0.8136 0.4686; neighbours 3 V at 2.26–2.57 Å, 2 K at 3.07–3.16 Å
S ×1 at 0.2251 0.1898 0.7158; neighbours 3 V at 2.29–2.56 Å, 2 K at 3.03–3.31 Å
S ×1 at 0.0211 0.1795 0.1334; neighbours 3 V at 2.30–2.53 Å, 2 K at 3.05–3.12 Å
Volume 364.8 Å³ per formula unit, formation energy −489 kcal/mol

### Bi2Te2Se
Space group R-3m (No. 166), 15 atoms in the conventional cell
Cell: a = 4.287 Å, c = 29.801 Å
Bi ×6 at 0.6667 0.3333 0.7282; neighbours 3 Te at 3.04 Å, 3 Se at 3.08 Å
Te ×6 at 0.0000 0.0000 0.7875; neighbours 3 Bi at 3.04 Å
Se ×3 at 0.0000 0.0000 0.0000; neighbours 6 Bi at 3.08 Å
Volume 158.1 Å³ per formula unit, formation energy −28 kcal/mol